Crystal structure (calculated, ±0.03 eV per atom)

Dy10Ti6O27
Space group Cm (No. 8), 86 atoms in the conventional cell
Cell: a = 12.688 Å, b = 7.207 Å, c = 12.480 Å, β = 110.92 °
Dy ×2 at 0.9822 0.5000 0.9950
Dy ×2 at 0.5212 0.5000 0.9922
Dy ×2 at 0.2420 0.5000 0.2765
Dy ×4 at 0.4940 0.7522 0.2541
Dy ×2 at 0.4864 0.0000 0.5028
Dy ×2 at 0.2517 0.0000 0.2339
Dy ×4 at 0.4814 0.2489 0.7342
Dy ×2 at 0.7523 0.0000 0.7690
Ti ×4 at 0.2503 0.2617 0.0070
Ti ×2 at 0.7532 0.5000 0.7550
Ti ×2 at 0.5002 0.5000 0.5056
Ti ×4 at 0.7398 0.7440 0.4965
O ×4 at 0.1825 0.7893 0.3178
O ×2 at 0.2217 0.0000 0.0408
O ×4 at 0.4341 0.2766 0.0601
O ×4 at 0.7575 0.6852 0.8574
O ×2 at 0.5602 0.0000 0.1857
O ×4 at 0.5872 0.7248 0.4763
O ×2 at 0.7259 0.0000 0.4577
O ×2 at 0.4378 0.5000 0.3400
O ×4 at 0.2885 0.7124 0.1658
O ×2 at 0.5688 0.0000 0.6892
O ×4 at 0.4152 0.7001 0.5360
O ×2 at 0.4295 0.0000 0.3167
O ×4 at 0.5883 0.2220 0.9462
O ×2 at 0.5910 0.5000 0.6733
O ×2 at 0.4162 0.0000 0.7974
O ×2 at 0.3025 0.0000 0.4972
O ×4 at 0.7808 0.7492 0.6597
O ×2 at 0.4374 0.5000 0.8118
O ×2 at 0.7583 0.0000 0.9504
Volume 533.0 Å³ per formula unit, formation energy -155.76 eV per formula unit

* * *

Crystal structures (±0.04 eV per atom)

### ThF4
Space group C2/c (No. 15), 60 atoms in the conventional cell
Cell: a = 13.003 Å, b = 10.984 Å, c = 8.508 Å, β = 126.31 °
Th ×4 at 0.0000 0.2132 0.7500; neighbours 8 F at 2.30–2.36 Å
Th ×8 at 0.2042 0.5717 0.8306; neighbours 8 F at 2.28–2.34 Å
F ×8 at 0.2103 0.4708 0.6022; neighbours 2 Th at 2.28–2.31 Å
F ×8 at 0.8923 0.2945 0.4321; neighbours 2 Th at 2.33–2.36 Å
F ×4 at 0.0000 0.3965 0.2500; neighbours 2 Th at 2.34 Å
F ×8 at 0.1176 0.6202 0.2808; neighbours 2 Th at 2.30 Å
F ×8 at 0.1255 0.8477 0.1550; neighbours 2 Th at 2.31 Å
F ×4 at 0.2500 0.7500 0.0000; neighbours 2 Th at 2.29 Å
F ×8 at 0.3789 0.4457 0.0420; neighbours 2 Th at 2.31–2.34 Å
Volume 81.6 Å³ per formula unit, formation energy -21.92 eV per formula unit

### BaSrCaCrO6
Space group F-43m (No. 216), 40 atoms in the conventional cell
Cell: a = 8.115 Å
Ba ×4 at 0.5000 0.0000 0.0000; neighbours 12 O at 2.88 Å
Sr ×4 at 0.0000 0.0000 0.0000; neighbours 12 O at 2.88 Å
Ca ×4 at 0.2500 0.2500 0.7500; neighbours 6 O at 2.23 Å
Cr ×4 at 0.2500 0.7500 0.7500; neighbours 6 O at 1.83 Å
O ×24 at 0.0245 0.7500 0.7500; neighbours 1 Cr at 1.83 Å, 1 Ca at 2.23 Å, 2 Sr at 2.88 Å, 2 Ba at 2.88 Å
Volume 133.6 Å³ per formula unit, formation energy -25.84 eV per formula unit
Same arrangement of atoms: SrInHfTiO6, NaSrCeMnO6, BaSrMnWO6, KLaYBiO6

### Na5MgBiO5
Space group P1 (No. 1), 12 atoms in the conventional cell
Cell: a = 5.182 Å, b = 5.862 Å, c = 6.742 Å, α = 78.39 °, β = 85.83 °, γ = 71.40 °
Na ×1 at 0.2443 0.3279 0.1050; neighbours 5 O at 2.33–2.69 Å
Na ×1 at 0.3645 0.3690 0.6494; neighbours 5 O at 2.35–2.89 Å
Na ×1 at 0.8251 0.5144 0.3702; neighbours 4 O at 2.24–2.99 Å
Na ×1 at 0.7874 0.6273 0.7907; neighbours 5 O at 2.24–3.01 Å
Na ×1 at 0.1247 0.9108 0.5379; neighbours 3 O at 2.24–2.37 Å
Mg ×1 at 0.3969 0.6976 0.0748; neighbours 4 O at 1.95–2.01 Å
Bi ×1 at 0.8744 0.0684 0.9673; neighbours 4 O at 2.08–2.62 Å
O ×1 at 0.7313 0.4023 0.0921; neighbours 1 Mg at 2.01 Å, 1 Bi at 2.18 Å, 4 Na at 2.24–2.69 Å
O ×1 at 0.5065 0.9972 0.9623; neighbours 1 Mg at 2.01 Å, 1 Bi at 2.08 Å, 3 Na at 2.33–2.66 Å
O ×1 at 0.8566 0.2581 0.6696; neighbours 1 Bi at 2.08 Å, 5 Na at 2.24–2.89 Å
O ×1 at 0.2238 0.6282 0.3366; neighbours 1 Mg at 1.95 Å, 5 Na at 2.26–2.99 Å
O ×1 at 0.1931 0.6742 0.8473; neighbours 1 Mg at 1.98 Å, 5 Na at 2.24–3.01 Å, 1 Bi at 2.62 Å
Volume 190.1 Å³ per formula unit, formation energy -19.18 eV per formula unit